Crystal structures (calculated, from a machine-learned potential, ±3 kJ/mol per atom)

Li3Mo15Se19
Space group P2_1/m (No. 11), 74 atoms in the conventional cell
Cell: a = 9.456 Å, b = 19.528 Å, c = 9.577 Å, β = 118.69 °
Li ×4; neighbours 4 Se at 2.61–2.80 Å
Li ×2; neighbours 6 Se at 2.59–2.87 Å
Mo ×2; neighbours 4 Se at 2.55–2.59 Å, 6 Mo at 2.67–2.75 Å
Mo ×2; neighbours 4 Se at 2.56 Å, 6 Mo at 2.67–2.77 Å
Mo ×2; neighbours 4 Se at 2.58 Å, 6 Mo at 2.67–2.74 Å
Mo ×4; neighbours 5 Se at 2.53–2.69 Å, 4 Mo at 2.61–2.77 Å
Mo ×4; neighbours 5 Se at 2.52–2.68 Å, 4 Mo at 2.63–2.74 Å
Mo ×4; neighbours 5 Se at 2.53–2.69 Å, 4 Mo at 2.61–2.75 Å
Mo ×4; neighbours 5 Se at 2.51–2.66 Å, 4 Mo at 2.63–2.79 Å
Mo ×4; neighbours 5 Se at 2.49–2.67 Å, 4 Mo at 2.66–2.79 Å
Mo ×4; neighbours 5 Se at 2.56–2.67 Å, 4 Mo at 2.63–2.74 Å
Se ×2; neighbours 4 Mo at 2.56–2.69 Å, 1 Li at 2.59 Å
Se ×2; neighbours 4 Mo at 2.56–2.68 Å
Se ×2; neighbours 4 Mo at 2.58–2.69 Å, 1 Li at 2.87 Å
Se ×4; neighbours 3 Mo at 2.49–2.58 Å, 1 Li at 2.60 Å
Se ×4; neighbours 4 Mo at 2.53–2.63 Å
Se ×4; neighbours 4 Mo at 2.56–2.66 Å
Se ×4; neighbours 4 Mo at 2.52–2.65 Å, 1 Li at 2.61 Å
Se ×4; neighbours 4 Mo at 2.55–2.66 Å, 1 Li at 2.73 Å
Se ×4; neighbours 4 Mo at 2.56–2.67 Å, 1 Li at 2.80 Å
Se ×4; neighbours 4 Mo at 2.58–2.67 Å, 1 Li at 2.76 Å
Se ×4; neighbours 3 Mo at 2.52 Å, 1 Li at 2.63 Å
Volume 775.7 Å³ per formula unit, formation energy -2353 kJ/mol

LiMo3Se3
Space group P6_3/m (No. 176), 14 atoms in the conventional cell
Cell: a = 8.745 Å, c = 4.479 Å
Li ×2; neighbours 3 Se at 2.51 Å
Mo ×6; neighbours 4 Se at 2.60–2.69 Å, 6 Mo at 2.65–2.71 Å
Se ×6; neighbours 1 Li at 2.51 Å, 4 Mo at 2.60–2.69 Å
Volume 148.3 Å³ per formula unit, formation energy -438 kJ/mol